MCuAl (P-62m), M = Tb, Dy, Ho and Tm (computed, ±0.05 eV per atom)

| compound | a (Å) | c (Å) | volume per formula unit (Å³) | formation energy (eV per formula unit) |
| --- | --- | --- | --- | --- |
| TbCuAl | 7.006 | 4.021 | 57.0 | -1.38 |
| DyCuAl | 6.970 | 4.017 | 56.3 | -1.42 |
| HoCuAl | 6.963 | 3.984 | 55.8 | -1.44 |
| TmCuAl | 6.918 | 3.972 | 54.9 | -1.44 |


Cu2AlO4 polymorphs (±7 meV/atom)

1) C2/c, 65.3 Å³ per formula unit, relative energy 31 meV/atom; a = 6.807 Å, b = 9.910 Å, c = 5.144 Å, β = 131.1 °
   Al (0.500, 0.826, 0.750): 6 O at 1.89–2.00 Å
   Cu (0.750, 0.750, 0.500): 4 O at 1.82–1.84 Å
   Cu (0.500, 0.500, 0.500): 4 O at 1.90–2.00 Å
   O (0.190, 0.830, 0.260): 2 Cu at 1.82–2.00 Å, 2 Al at 1.95–2.00 Å
   O (0.807, 0.596, 0.357): 2 Cu at 1.84–1.90 Å, 1 Al at 1.89 Å
2) Fd-3m, 67.0 Å³ per formula unit, relative energy 0 meV/atom; a = 8.121 Å; origin choice 2
   Al (0.125, 0.625, 0.625): 4 O at 1.79 Å
   Cu (0.250, 0.250, 0.500): 6 O at 2.01 Å
   O (0.998, 0.752, 0.498): 1 Al at 1.79 Å, 3 Cu at 2.01 Å


MCuAl3 (I4mm), M = La, Ce, Pr, Nd, Sm and Gd (±0.05 eV/atom)

compound  a (Å)  c (Å)   volume per formula unit (Å³)  M–Al distance (Å)  energy of formation (eV/atom)
LaCuAl3   4.274  10.642  97.2                          3.19               -0.513
CeCuAl3   4.229  10.595  94.7                          3.15               -0.511
PrCuAl3   4.210  10.633  94.2                          3.14               -0.513
NdCuAl3   4.192  10.633  93.4                          3.12               -0.507
SmCuAl3   4.162  10.629  92.1                          3.10               -0.493
GdCuAl3   4.129  10.673  91.0                          3.09               -0.478


QCu6Al6 (Immm), Q = Dy, Ho, Er and Tm (±5 kJ/mol per atom)

| compound | a (Å) | b (Å) | c (Å) | Q–Al distance (Å) | energy of formation (kJ/mol) |
| --- | --- | --- | --- | --- | --- |
| DyCu6Al6 | 5.032 | 8.549 | 8.689 | 2.96 | -461 |
| HoCu6Al6 | 5.032 | 8.540 | 8.680 | 2.96 | -461 |
| ErCu6Al6 | 5.029 | 8.529 | 8.670 | 2.95 | -458 |
| TmCu6Al6 | 5.028 | 8.524 | 8.664 | 2.95 | -453 |


Cu3AlO6 polymorphs (±6 kJ/mol)

a) P1, 100.3 Å³ per formula unit, energy above the lowest 0.0 kJ/mol; a = 3.144 Å, b = 5.346 Å, c = 6.575 Å, α = 70.9 °, β = 79.2 °, γ = 75.0 °
   Al: 5 O at 1.80–1.96 Å
   Cu: 5 O at 1.79–2.38 Å
   O: 1 to 4 Cu at 1.79–2.38 Å, 0 to 2 Al at 1.80–1.96 Å

b) P1, 111.7 Å³ per formula unit, energy above the lowest 109.9 kJ/mol; a = 3.426 Å, b = 7.965 Å, c = 8.579 Å, α = 79.4 °, β = 79.1 °, γ = 79.7 °
   Al: 5 O at 1.77–2.13 Å
   Cu: 4 to 5 O at 1.78–2.45 Å
   O: 1 to 4 Cu at 1.78–2.45 Å, 0 to 2 Al at 1.77–2.13 Å, 0 to 1 O at 1.50 Å


ZCu4Al (P-6m2), Z = Pr, Sm, Ho and Tm (±0.05 eV per atom)

compound,a (Å),c (Å),volume per formula unit (Å³),Z–Al distance (Å),formation energy (eV per formula unit)
PrCu4Al,5.240,4.037,96.0,3.03,-1.34
SmCu4Al,5.190,4.037,94.2,3.00,-1.40
HoCu4Al,5.117,4.036,91.5,2.95,-1.45
TmCu4Al,5.098,4.034,90.8,2.94,-1.43


Mg14CuAl polymorphs (±10 kJ/mol)

A) P-6m2, 338.8 Å³ per formula unit, energy above the lowest 0.2 kJ/mol; a = 6.237 Å, c = 10.054 Å
   Mg: 10 to 12 Mg at 3.04–3.20 Å, 0 to 2 Al at 3.11 Å, 0 to 2 Cu at 3.02–3.12 Å
   Al: 12 Mg at 3.11 Å
   Cu: 12 Mg at 3.02–3.12 Å

B) Amm2, 340.2 Å³ per formula unit, energy above the lowest 0.0 kJ/mol; a = 10.054 Å, b = 6.284 Å, c = 10.769 Å
   Mg: 8 to 12 Mg at 3.03–3.26 Å, 0 to 2 Cu at 2.95–3.28 Å, 0 to 2 Al at 2.96–3.22 Å
   Al: 10 Mg at 2.96–3.22 Å, 2 Cu at 3.14 Å
   Cu: 10 Mg at 2.95–3.28 Å, 2 Al at 3.14 Å


Cu3Al5O12 polymorphs (±7 meV/atom)

A) C2/m, 186.9 Å³ per formula unit, relative energy 19 meV/atom
   Al: 6 O at 1.81–1.98 Å
   Cu: 4 to 6 O at 1.86–2.12 Å
   O: 2 to 3 Al at 1.81–1.98 Å, 1 to 2 Cu at 1.86–2.12 Å

B) Cm, 193.3 Å³ per formula unit, relative energy 0 meV/atom
   Al: 4 to 6 O at 1.76–1.99 Å
   Cu: 4 to 6 O at 1.82–2.03 Å
   O: 0 to 2 Cu at 1.82–2.03 Å, 2 to 4 Al at 1.76–1.99 Å


Crystal structures (±0.7 kcal/mol per atom)

CuAlO3
Space group C2/m (No. 12), 20 atoms in the conventional cell
Cell: a = 9.609 Å, b = 4.762 Å, c = 4.611 Å, β = 116.48 °
Al ×4 at 0.7490 0.5000 0.1958; neighbours 6 O at 1.84–1.95 Å
Cu ×2 at 0.5000 0.0000 0.0000; neighbours 4 O at 1.84 Å
Cu ×2 at 0.0000 0.0000 0.5000; neighbours 4 O at 1.94 Å
O ×8 at 0.8951 0.2522 0.1371; neighbours 2 Cu at 1.84–1.94 Å, 2 Al at 1.94 Å
O ×4 at 0.7500 0.2500 0.5000; neighbours 2 Al at 1.84 Å
Volume 47.2 Å³ per formula unit, formation energy -207 kcal/mol

RbCuAlP2O8
Space group P2_1/c (No. 14), 52 atoms in the conventional cell
Cell: a = 5.038 Å, b = 14.034 Å, c = 9.298 Å, β = 100.52 °
Rb ×4 at 0.2898 0.1726 0.2113; neighbours 13 O at 2.92–3.74 Å
Al ×4 at 0.7459 0.3700 0.3892; neighbours 5 O at 1.79–1.90 Å
Cu ×4 at 0.2619 0.4571 0.0480; neighbours 6 O at 1.92–2.47 Å
P ×4 at 0.7735 0.3277 0.0484; neighbours 4 O at 1.52–1.57 Å
P ×4 at 0.2197 0.4882 0.3347; neighbours 4 O at 1.51–1.54 Å
O ×4 at 0.7313 0.4210 0.5765; neighbours 1 P at 1.51 Å, 1 Al at 1.90 Å, 2 Rb at 3.04–3.15 Å
O ×4 at 0.0895 0.4099 0.4136; neighbours 1 P at 1.53 Å, 1 Al at 1.79 Å, 1 Rb at 3.00 Å
O ×4 at 0.0668 0.3391 0.0296; neighbours 1 P at 1.53 Å, 1 Cu at 1.92 Å, 2 Rb at 2.98–3.36 Å
O ×4 at 0.7516 0.3115 0.2076; neighbours 1 P at 1.52 Å, 1 Al at 1.88 Å, 2 Rb at 3.04–3.33 Å
O ×4 at 0.0448 0.5092 0.1851; neighbours 1 P at 1.53 Å, 2 Cu at 1.97–2.47 Å, 1 Rb at 3.10 Å
O ×4 at 0.4907 0.4503 0.3026; neighbours 1 P at 1.54 Å, 1 Al at 1.79 Å, 1 Cu at 2.44 Å, 1 Rb at 3.32 Å
O ×4 at 0.5960 0.4146 0.9842; neighbours 1 P at 1.57 Å, 2 Cu at 1.98 Å, 1 Rb at 2.98 Å
O ×4 at 0.6535 0.2583 0.4578; neighbours 1 P at 1.53 Å, 1 Al at 1.79 Å, 3 Rb at 2.92–3.74 Å
Volume 161.6 Å³ per formula unit, formation energy -767 kcal/mol

Cu3AlSb4O12
Space group P1 (No. 1), 20 atoms in the conventional cell
Cell: a = 6.235 Å, b = 6.492 Å, c = 6.965 Å, α = 112.11 °, β = 110.21 °, γ = 96.01 °
Al ×1 at 0.9432 0.8211 0.8517; neighbours 4 O at 1.75–1.77 Å
Cu ×1 at 0.5293 0.0422 0.5191; neighbours 3 O at 1.99–2.19 Å
Cu ×1 at 0.4449 0.6327 0.1385; neighbours 4 O at 1.93–2.33 Å
Cu ×1 at 0.9425 0.4376 0.4896; neighbours 4 O at 1.97–2.42 Å
Sb ×1 at 0.5292 0.0615 0.0320; neighbours 6 O at 1.92–2.09 Å
Sb ×1 at 0.0120 0.9530 0.4690; neighbours 6 O at 1.95–2.03 Å
Sb ×1 at 0.9081 0.3911 0.9736; neighbours 6 O at 1.91–2.21 Å
Sb ×1 at 0.3791 0.4652 0.4497; neighbours 3 O at 1.97–2.05 Å
O ×1 at 0.6617 0.3783 0.0817; neighbours 2 Sb at 1.94–1.99 Å, 1 Cu at 2.25 Å
O ×1 at 0.2487 0.8478 0.9686; neighbours 1 Al at 1.75 Å, 1 Sb at 1.92 Å, 1 Cu at 2.33 Å
O ×1 at 0.8748 0.7401 0.5595; neighbours 1 Al at 1.77 Å, 1 Sb at 1.95 Å, 1 Cu at 1.97 Å
O ×1 at 0.2286 0.3619 0.1042; neighbours 2 Sb at 1.95–2.05 Å, 1 Cu at 1.98 Å
O ×1 at 0.5549 0.2434 0.3495; neighbours 2 Sb at 1.97–2.02 Å, 2 Cu at 2.09–2.28 Å
O ×1 at 0.0850 0.7056 0.2561; neighbours 2 Sb at 1.95–2.06 Å
O ×1 at 0.6942 0.8894 0.2120; neighbours 1 Cu at 1.93 Å, 2 Sb at 2.03–2.07 Å
O ×1 at 0.8035 0.0394 0.9421; neighbours 1 Al at 1.77 Å, 2 Sb at 2.02–2.21 Å
O ×1 at 0.1253 0.2144 0.4120; neighbours 1 Cu at 1.97 Å, 2 Sb at 2.00–2.02 Å
O ×1 at 0.7755 0.5667 0.8186; neighbours 1 Al at 1.75 Å, 1 Sb at 1.91 Å
O ×1 at 0.9127 0.1950 0.6758; neighbours 2 Sb at 2.00 Å, 2 Cu at 2.19–2.42 Å
O ×1 at 0.3466 0.0135 0.6967; neighbours 1 Cu at 1.99 Å, 2 Sb at 2.02–2.09 Å
Volume 236.0 Å³ per formula unit, formation energy -639 kcal/mol

Cu13Al4Si2Sb2O28
Space group P-1 (No. 2), 49 atoms in the conventional cell
Cell: a = 5.326 Å, b = 8.388 Å, c = 11.737 Å, α = 86.60 °, β = 79.69 °, γ = 80.96 °
Al ×2 at 0.0746 0.6585 0.4282; neighbours 4 O at 1.73–1.83 Å
Al ×2 at 0.4952 0.3249 0.4304; neighbours 4 O at 1.73–1.80 Å
Cu ×2 at 0.9324 0.6343 0.7100; neighbours 5 O at 1.92–2.17 Å
Cu ×2 at 0.6624 0.3644 0.1414; neighbours 5 O at 1.88–2.16 Å
Cu ×2 at 0.3846 0.3587 0.7139; neighbours 5 O at 1.91–2.19 Å
Cu ×2 at 0.2812 0.9976 0.4236; neighbours 6 O at 1.97–2.41 Å
Cu ×2 at 0.1847 0.6455 0.1430; neighbours 5 O at 1.88–2.27 Å
Cu ×1 at 0.0000 0.0000 0.0000; neighbours 6 O at 2.00–2.46 Å
Cu ×2 at 0.4238 0.9987 0.1457; neighbours 6 O at 1.97–2.43 Å
Si ×2 at 0.2149 0.3159 0.0074; neighbours 4 O at 1.62–1.65 Å
Sb ×2 at 0.8515 0.0008 0.2817; neighbours 6 O at 1.95–2.09 Å
O ×2 at 0.6505 0.4074 0.3028; neighbours 1 Al at 1.74 Å, 3 Cu at 1.94–2.17 Å
O ×2 at 0.1590 0.3735 0.4504; neighbours 2 Al at 1.75 Å, 1 Cu at 2.04 Å
O ×2 at 0.9087 0.3434 0.0043; neighbours 1 Si at 1.62 Å, 2 Cu at 1.88 Å
O ×2 at 0.2897 0.1184 0.0139; neighbours 1 Si at 1.64 Å, 3 Cu at 1.97–2.35 Å
O ×2 at 0.0021 0.1221 0.5894; neighbours 1 Al at 1.83 Å, 2 Cu at 1.97–2.41 Å, 1 Sb at 1.99 Å
O ×2 at 0.1099 0.8859 0.1545; neighbours 3 Cu at 2.00–2.13 Å, 1 Sb at 2.02 Å
O ×2 at 0.2601 0.3948 0.1253; neighbours 1 Si at 1.64 Å, 3 Cu at 2.04–2.16 Å
O ×2 at 0.0276 0.5963 0.2962; neighbours 1 Al at 1.74 Å, 3 Cu at 1.89–2.19 Å
O ×2 at 0.4172 0.8904 0.5827; neighbours 1 Al at 1.80 Å, 2 Cu at 1.97–2.21 Å, 1 Sb at 2.09 Å
O ×2 at 0.6934 0.1306 0.1621; neighbours 3 Cu at 1.95–2.46 Å, 1 Sb at 1.95 Å
O ×2 at 0.6234 0.6101 0.1116; neighbours 1 Si at 1.65 Å, 3 Cu at 2.05–2.27 Å
O ×2 at 0.1109 0.1340 0.3003; neighbours 3 Cu at 1.92–2.43 Å, 1 Sb at 1.96 Å
O ×2 at 0.4229 0.1282 0.7273; neighbours 3 Cu at 1.91–2.33 Å, 1 Sb at 1.97 Å
O ×2 at 0.6054 0.3559 0.5564; neighbours 2 Al at 1.73 Å, 1 Cu at 2.01 Å
Volume 509.2 Å³ per formula unit, formation energy -1973 kcal/mol

Cu3AlSn4O12
Space group P1 (No. 1), 20 atoms in the conventional cell
Cell: a = 6.351 Å, b = 6.442 Å, c = 6.714 Å, α = 109.67 °, β = 107.39 °, γ = 106.74 °
Al ×1 at 0.1398 0.1312 0.1711; neighbours 5 O at 1.82–2.02 Å
Cu ×1 at 0.4989 0.0172 0.5060; neighbours 3 O at 1.88–2.15 Å
Cu ×1 at 0.9988 0.4863 0.4643; neighbours 5 O at 1.93–2.46 Å
Cu ×1 at 0.4972 0.4766 0.0115; neighbours 5 O at 1.96–2.39 Å
Sn ×1 at 0.5344 0.5357 0.5360; neighbours 6 O at 1.96–2.16 Å
Sn ×1 at 0.9804 0.5018 0.9826; neighbours 6 O at 2.01–2.18 Å
Sn ×1 at 0.4920 0.9879 0.9833; neighbours 6 O at 1.99–2.18 Å
Sn ×1 at 0.9995 0.9921 0.5099; neighbours 6 O at 1.99–2.14 Å
O ×1 at 0.5108 0.6695 0.8405; neighbours 1 Cu at 1.96 Å, 2 Sn at 2.00 Å
O ×1 at 0.4587 0.2873 0.1866; neighbours 1 Al at 1.94 Å, 1 Cu at 1.97 Å, 2 Sn at 2.06–2.16 Å
O ×1 at 0.1339 0.2899 0.8364; neighbours 1 Cu at 2.00 Å, 2 Sn at 2.05–2.08 Å
O ×1 at 0.8548 0.1027 0.2523; neighbours 1 Al at 2.02 Å, 1 Cu at 2.13 Å, 2 Sn at 2.14–2.18 Å
O ×1 at 0.2970 0.1912 0.4738; neighbours 1 Al at 1.82 Å, 1 Cu at 1.94 Å, 2 Sn at 2.09–2.11 Å
O ×1 at 0.1875 0.8521 0.0534; neighbours 1 Al at 1.86 Å, 2 Sn at 2.06–2.14 Å
O ×1 at 0.8172 0.4646 0.6472; neighbours 1 Cu at 1.93 Å, 2 Sn at 1.97–2.07 Å
O ×1 at 0.6837 0.8355 0.5167; neighbours 1 Cu at 1.88 Å, 2 Sn at 1.96–1.99 Å
O ×1 at 0.8548 0.6627 0.2080; neighbours 2 Cu at 1.98–2.46 Å, 2 Sn at 2.04–2.08 Å
O ×1 at 0.2014 0.8465 0.6549; neighbours 1 Cu at 1.99 Å, 2 Sn at 2.01–2.08 Å
O ×1 at 0.6754 0.2084 0.8841; neighbours 2 Sn at 1.99–2.01 Å, 2 Cu at 2.15–2.39 Å
O ×1 at 0.1839 0.4607 0.2813; neighbours 1 Al at 1.90 Å, 1 Cu at 1.94 Å, 2 Sn at 2.16–2.18 Å
Volume 222.6 Å³ per formula unit, formation energy -748 kcal/mol

Sr2Cu2AlSnO7
Space group Cm (No. 8), 52 atoms in the conventional cell
Cell: a = 7.462 Å, b = 23.499 Å, c = 5.263 Å, β = 134.57 °
Sr ×4 at 0.2543 0.3918 0.9848; neighbours 9 O at 2.49–3.24 Å
Sr ×4 at 0.7498 0.6066 0.9846; neighbours 9 O at 2.51–3.24 Å
Al ×4 at 0.7401 0.2504 0.9720; neighbours 4 O at 1.81 Å
Cu ×4 at 0.2433 0.3114 0.4749; neighbours 5 O at 1.97–2.22 Å
Cu ×4 at 0.7437 0.6950 0.4759; neighbours 4 O at 1.93–1.95 Å
Sn ×2 at 0.8149 0.5000 0.5894; neighbours 4 O at 1.95–1.99 Å
Sn ×2 at 0.2754 0.5000 0.5207; neighbours 4 O at 2.08–2.22 Å
O ×2 at 0.1641 0.5000 0.7986; neighbours 2 Sn at 1.99–2.13 Å, 2 Sr at 2.64 Å
O ×2 at 0.8978 0.5000 0.0391; neighbours 2 Sn at 1.98–2.08 Å, 2 Sr at 2.67 Å
O ×4 at 0.4240 0.3013 0.9786; neighbours 1 Al at 1.81 Å, 2 Cu at 1.95–1.97 Å, 2 Sr at 2.49–3.24 Å
O ×4 at 0.5685 0.6964 0.6222; neighbours 1 Al at 1.81 Å, 2 Cu at 1.93–1.97 Å, 2 Sr at 2.51–3.16 Å
O ×4 at 0.0649 0.3033 0.9712; neighbours 1 Al at 1.82 Å, 2 Cu at 1.94–1.97 Å, 2 Sr at 2.49–3.20 Å
O ×4 at 0.9196 0.6982 0.3309; neighbours 1 Al at 1.81 Å, 2 Cu at 1.93–1.97 Å, 2 Sr at 2.51–3.24 Å
O ×4 at 0.7201 0.4208 0.4381; neighbours 1 Sn at 1.95 Å, 4 Sr at 2.57–2.92 Å
O ×4 at 0.2386 0.5940 0.4785; neighbours 1 Sn at 2.22 Å, 1 Cu at 2.22 Å, 4 Sr at 2.61–2.73 Å
Volume 164.4 Å³ per formula unit, formation energy -649 kcal/mol

Cu3AlTi4O12
Space group Imm2 (No. 44), 40 atoms in the conventional cell
Cell: a = 7.297 Å, b = 7.337 Å, c = 7.340 Å
Ti ×8 at 0.2399 0.7401 0.2389; neighbours 6 O at 1.83–2.14 Å
Al ×2 at 0.5000 0.0000 0.4278; neighbours 6 O at 1.93–2.01 Å
Cu ×2 at 0.0000 0.0000 0.5018; neighbours 4 O at 1.94 Å
Cu ×2 at 0.0000 0.0000 0.9602; neighbours 4 O at 2.36–2.38 Å
Cu ×2 at 0.5000 0.0000 0.0139; neighbours 4 O at 1.94 Å
O ×4 at 0.1984 0.5000 0.3375; neighbours 2 Ti at 1.93 Å, 2 Cu at 1.94–2.38 Å
O ×4 at 0.3270 0.0000 0.2148; neighbours 1 Cu at 1.94 Å, 1 Al at 2.01 Å, 2 Ti at 2.02 Å
O ×4 at 0.5000 0.6817 0.8103; neighbours 2 Ti at 1.92 Å, 1 Cu at 1.94 Å
O ×8 at 0.3282 0.8169 0.5061; neighbours 2 Ti at 1.83–2.14 Å, 1 Al at 1.93 Å
O ×4 at 0.0000 0.8180 0.6958; neighbours 2 Cu at 1.95–2.36 Å, 2 Ti at 1.97 Å
Volume 196.5 Å³ per formula unit, formation energy -1163 kcal/mol

Cu3AlV4O12
Space group Imm2 (No. 44), 40 atoms in the conventional cell
Cell: a = 7.220 Å, b = 7.412 Å, c = 7.464 Å
Al ×2 at 0.5000 0.5000 0.6456; neighbours 4 O at 1.76–1.88 Å
V ×8 at 0.7641 0.7549 0.7680; neighbours 6 O at 1.69–2.24 Å
Cu ×2 at 0.5000 0.0000 0.9843; neighbours 4 O at 1.98–2.14 Å
Cu ×2 at 0.5000 0.5000 0.0115; neighbours 4 O at 1.92–2.14 Å
Cu ×2 at 0.5000 0.0000 0.5171; neighbours 4 O at 2.00 Å
O ×8 at 0.8198 0.7026 0.9824; neighbours 2 V at 1.69–2.24 Å, 1 Cu at 2.00 Å
O ×4 at 0.0000 0.8138 0.2924; neighbours 1 Al at 1.76 Å, 2 V at 1.98 Å, 1 Cu at 2.14 Å
O ×4 at 0.7606 0.5000 0.6540; neighbours 1 Al at 1.88 Å, 2 V at 2.07 Å, 1 Cu at 2.14 Å
O ×4 at 0.3057 0.0000 0.7980; neighbours 2 V at 1.90 Å, 1 Cu at 1.98 Å
O ×4 at 0.0000 0.8016 0.6759; neighbours 2 V at 1.87 Å, 1 Cu at 1.92 Å
Volume 199.7 Å³ per formula unit, formation energy -921 kcal/mol


Crystal structure (±0.03 eV/atom)

CuAlO3
Space group Cm (No. 8), 10 atoms in the conventional cell
Cell: a = 9.105 Å, b = 3.715 Å, c = 3.125 Å, β = 92.77 °
Al ×2 at 0.3759 0.0000 0.9086
Cu ×2 at 0.5558 0.5000 0.3632
O ×2 at 0.4001 0.5000 0.9743
O ×2 at 0.6852 0.5000 0.8277
O ×2 at 0.4827 0.0000 0.4261
Volume 52.8 Å³ per formula unit, formation energy -1.788 eV/atom